## Relaxed crystal structures (computed, machine-learned potential, ±1.2 kcal/mol per atom)

Lu2NiGa3
Space group Cm (No. 8), 12 atoms in the conventional cell
Cell: a = 9.980 Å, b = 4.259 Å, c = 6.844 Å, β = 132.19 °
Lu ×2 at 0.4603 0.0000 0.7086
Lu ×2 at 0.5470 0.0000 0.2966
Ga ×2 at 0.6479 0.5000 0.6806
Ga ×2 at 0.1759 0.0000 0.1258
Ga ×2 at 0.8367 0.0000 0.9056
Ni ×2 at 0.3317 0.5000 0.2829
Volume 107.8 Å³ per formula unit, formation energy -97 kcal/mol

LuNiGa
Space group Pnma (No. 62), 12 atoms in the conventional cell
Cell: a = 6.666 Å, b = 4.201 Å, c = 7.254 Å
Lu ×4 at 0.5147 0.7500 0.3044
Ga ×4 at 0.6770 0.7500 0.9237
Ni ×4 at 0.2868 0.7500 0.9026
Volume 50.8 Å³ per formula unit, formation energy -49 kcal/mol

LuNi2Ga
Space group P-3m1 (No. 164), 24 atoms in the conventional cell
Cell: a = 5.091 Å, c = 16.067 Å
Lu ×2 at 0.3333 0.6667 0.9661
Lu ×2 at 0.6667 0.3333 0.4622
Lu ×2 at 0.3333 0.6667 0.7410
Ga ×6 at 0.8328 0.1672 0.8675
Ni ×2 at 0.3333 0.6667 0.2573
Ni ×2 at 0.0000 0.0000 0.2554
Ni ×1 at 0.0000 0.0000 0.5000
Ni ×1 at 0.0000 0.0000 0.0000
Ni ×6 at 0.1675 0.8325 0.3779
Volume 60.1 Å³ per formula unit, formation energy -44 kcal/mol

Lu3Ga5O12
Space group Ia-3d (No. 230), 160 atoms in the conventional cell
Cell: a = 12.132 Å
Lu ×24 at 0.5000 0.7500 0.6250
Ga ×16 at 0.5000 0.5000 0.5000
Ga ×24 at 0.0000 0.2500 0.3750
O ×96 at 0.0995 0.6928 0.7234
Volume 223.2 Å³ per formula unit, formation energy -1367 kcal/mol

Lu2Ga2O5
Space group Pm (No. 6), 9 atoms in the conventional cell
Cell: a = 3.288 Å, b = 6.422 Å, c = 5.201 Å, β = 94.09 °
Lu ×1 at 0.9852 0.5000 0.0416
Lu ×1 at 0.9900 0.0000 0.1662
Ga ×2 at 0.5204 0.2921 0.5806
O ×2 at 0.4664 0.2406 0.9599
O ×1 at 0.5284 0.0000 0.4696
O ×2 at 0.0116 0.2978 0.3708
Volume 109.5 Å³ per formula unit, formation energy -568 kcal/mol

LuGaO3
Space group Pm-3m (No. 221), 5 atoms in the conventional cell
Cell: a = 3.757 Å
Lu ×1 at 0.0000 0.0000 0.0000
Ga ×1 at 0.5000 0.5000 0.5000
O ×3 at 0.5000 0.5000 0.0000
Volume 53.0 Å³ per formula unit, formation energy -318 kcal/mol

Pr3Lu2Ga3O12
Space group Ia-3d (No. 230), 160 atoms in the conventional cell
Cell: a = 12.881 Å
Pr ×24 at 0.6250 0.5000 0.7500
Lu ×16 at 0.5000 0.5000 0.5000
Ga ×24 at 0.8750 0.5000 0.7500
O ×96 at 0.5928 0.6921 0.7809
Volume 267.1 Å³ per formula unit, formation energy -1535 kcal/mol

Lu3Sc2Ga3O12
Space group Ia-3d (No. 230), 160 atoms in the conventional cell
Cell: a = 12.335 Å
Lu ×24 at 0.8750 0.5000 0.2500
Sc ×16 at 0.7500 0.2500 0.2500
Ga ×24 at 0.2500 0.8750 0.0000
O ×96 at 0.4395 0.6552 0.9728
Volume 234.6 Å³ per formula unit, formation energy -1560 kcal/mol

## Relaxed crystal structures (±5 kJ/mol per atom)

### Lu6Pd3Ga19
Space group Cm (No. 8), 56 atoms in the conventional cell
Cell: a = 15.556 Å, b = 4.146 Å, c = 15.548 Å, β = 101.78 °
Lu ×2; neighbours 15 Ga at 3.01–3.79 Å, 1 Pd at 3.02 Å, 4 Lu at 3.82–4.40 Å
Lu ×2; neighbours 14 Ga at 3.02–3.63 Å, 2 Pd at 3.04 Å, 4 Lu at 3.77–4.54 Å
Lu ×2; neighbours 14 Ga at 3.00–3.68 Å, 2 Pd at 3.02–3.06 Å, 4 Lu at 3.79–4.54 Å
Lu ×2; neighbours 15 Ga at 3.01–3.76 Å, 1 Pd at 3.02 Å, 4 Lu at 3.82–4.40 Å
Lu ×2; neighbours 14 Ga at 3.08–3.48 Å, 2 Pd at 3.58 Å, 4 Lu at 3.79–4.15 Å
Lu ×2; neighbours 12 Ga at 3.05–3.20 Å, 4 Pd at 3.53 Å, 4 Lu at 3.77–4.15 Å
Ga ×2; neighbours 4 Ga at 2.59–2.68 Å, 2 Pd at 2.61 Å, 4 Lu at 3.06–3.55 Å
Ga ×2; neighbours 4 Ga at 2.56–2.65 Å, 2 Pd at 2.64 Å, 4 Lu at 3.09–3.42 Å
Ga ×2; neighbours 6 Ga at 2.59–2.87 Å, 4 Lu at 3.04–3.45 Å
Ga ×2; neighbours 4 Ga at 2.57–2.66 Å, 2 Pd at 2.64 Å, 4 Lu at 3.04–3.52 Å
Ga ×2; neighbours 6 Ga at 2.60–2.89 Å, 4 Lu at 3.05–3.47 Å
Ga ×2; neighbours 4 Ga at 2.57–2.66 Å, 2 Pd at 2.62 Å, 4 Lu at 3.04–3.50 Å
Ga ×2; neighbours 4 Ga at 2.57–2.67 Å, 2 Pd at 2.62 Å, 4 Lu at 3.04–3.50 Å
Ga ×2; neighbours 4 Ga at 2.58–2.66 Å, 2 Pd at 2.64 Å, 4 Lu at 3.12–3.47 Å
Ga ×2; neighbours 5 Ga at 2.47–2.64 Å, 5 Lu at 3.00–3.72 Å
Ga ×2; neighbours 4 Ga at 2.45–2.62 Å, 1 Pd at 2.53 Å, 5 Lu at 3.06–3.63 Å
Ga ×2; neighbours 4 Ga at 2.45–2.59 Å, 1 Pd at 2.49 Å, 5 Lu at 3.08–3.68 Å
Ga ×2; neighbours 4 Ga at 2.47–2.65 Å, 1 Pd at 2.54 Å, 5 Lu at 3.02–3.71 Å
Ga ×2; neighbours 4 Ga at 2.47–2.64 Å, 1 Pd at 2.51 Å, 5 Lu at 3.04–3.61 Å
Ga ×2; neighbours 4 Ga at 2.45–2.60 Å, 1 Pd at 2.52 Å, 5 Lu at 3.05–3.79 Å
Ga ×2; neighbours 5 Ga at 2.45–2.62 Å, 5 Lu at 3.02–3.76 Å
Ga ×2; neighbours 4 Ga at 2.47–2.63 Å, 1 Pd at 2.53 Å, 5 Lu at 3.04–3.60 Å
Ga ×2; neighbours 4 Ga at 2.66 Å, 4 Pd at 2.88–2.91 Å, 4 Lu at 3.07 Å
Ga ×2; neighbours 6 Ga at 2.65–3.02 Å, 2 Pd at 2.83 Å, 4 Lu at 3.02 Å
Ga ×2; neighbours 8 Ga at 2.60–3.02 Å, 4 Lu at 3.01–3.48 Å
Pd ×2; neighbours 8 Ga at 2.53–2.88 Å, 4 Lu at 3.02–3.53 Å
Pd ×2; neighbours 8 Ga at 2.49–2.91 Å, 4 Lu at 3.05–3.58 Å
Pd ×2; neighbours 8 Ga at 2.52–2.83 Å, 4 Lu at 3.02–3.54 Å
Volume 490.8 Å³ per formula unit, formation energy -1663 kJ/mol

---

### Lu4PdGa12
Space group Im-3m (No. 229), 34 atoms in the conventional cell
Cell: a = 8.439 Å
Lu ×8; neighbours 12 Ga at 2.98–3.01 Å, 2 Pd at 3.65 Å, 6 Lu at 4.22 Å
Ga ×12; neighbours 8 Ga at 2.73–2.98 Å, 4 Lu at 2.98 Å
Ga ×12; neighbours 1 Pd at 2.49 Å, 4 Ga at 2.73 Å, 4 Lu at 3.01 Å
Pd ×2; neighbours 6 Ga at 2.49 Å, 8 Lu at 3.65 Å
Volume 300.5 Å³ per formula unit, formation energy -1019 kJ/mol
Same arrangement of atoms: Ho4PdGa12, Er4PtGa12, Dy4PdGa12, Y4PdGa12

---

### LuPtGa
Space group Pnma (No. 62), 12 atoms in the conventional cell
Cell: a = 6.682 Å, b = 4.351 Å, c = 7.538 Å
Lu ×4; neighbours 6 Pt at 2.85–3.39 Å, 6 Ga at 3.03–3.16 Å, 6 Lu at 3.43–4.35 Å
Ga ×4; neighbours 4 Pt at 2.55–2.68 Å, 6 Lu at 3.03–3.16 Å
Pt ×4; neighbours 4 Ga at 2.55–2.68 Å, 6 Lu at 2.85–3.39 Å
Volume 54.8 Å³ per formula unit, formation energy -334 kJ/mol

---

### Lu2Rh3Ga9
Space group Cmcm (No. 63), 56 atoms in the conventional cell
Cell: a = 12.809 Å, b = 7.438 Å, c = 9.372 Å
Lu ×8; neighbours 11 Ga at 2.95–3.09 Å, 6 Rh at 3.38–3.42 Å, 3 Lu at 4.20–4.32 Å
Ga ×8; neighbours 2 Rh at 2.53 Å, 6 Ga at 2.71–2.75 Å, 2 Lu at 3.00–3.06 Å
Ga ×16; neighbours 3 Rh at 2.52–2.59 Å, 5 Ga at 2.70–2.90 Å, 3 Lu at 2.95–3.09 Å
Ga ×8; neighbours 3 Rh at 2.55–2.60 Å, 5 Ga at 2.75–2.83 Å, 2 Lu at 2.98 Å
Ga ×4; neighbours 2 Rh at 2.52 Å, 6 Ga at 2.70–2.73 Å, 2 Lu at 3.02 Å
Rh ×8; neighbours 8 Ga at 2.52–2.60 Å, 4 Lu at 3.38–3.42 Å
Rh ×4; neighbours 8 Ga at 2.52–2.59 Å, 4 Lu at 3.38 Å
Volume 223.2 Å³ per formula unit, formation energy -1038 kJ/mol

---

### Lu3Rh3Ga8
Space group Immm (No. 71), 28 atoms in the conventional cell
Cell: a = 4.105 Å, b = 9.638 Å, c = 12.137 Å
Lu ×2; neighbours 12 Ga at 3.12–3.17 Å, 4 Rh at 3.37 Å, 4 Lu at 4.02–4.11 Å
Lu ×4; neighbours 4 Rh at 2.90–2.97 Å, 12 Ga at 2.97–3.73 Å, 4 Lu at 4.02–4.11 Å
Ga ×8; neighbours 3 Rh at 2.54–2.56 Å, 4 Ga at 2.60–2.98 Å, 4 Lu at 2.97–3.73 Å
Ga ×8; neighbours 4 Ga at 2.50–2.64 Å, 1 Rh at 2.51 Å, 5 Lu at 3.09–3.57 Å
Rh ×2; neighbours 4 Ga at 2.56 Å, 4 Lu at 2.90 Å, 4 Rh at 2.97 Å
Rh ×4; neighbours 6 Ga at 2.51–2.54 Å, 4 Lu at 2.97–3.37 Å, 2 Rh at 2.97 Å
Volume 240.1 Å³ per formula unit, formation energy -1026 kJ/mol

---

### Lu2TcGa
Space group Fm-3m (No. 225), 16 atoms in the conventional cell
Cell: a = 6.804 Å
Lu ×8; neighbours 4 Tc at 2.95 Å, 4 Ga at 2.95 Å, 6 Lu at 3.40 Å
Ga ×4; neighbours 8 Lu at 2.95 Å
Tc ×4; neighbours 8 Lu at 2.95 Å
Volume 78.7 Å³ per formula unit, formation energy -121 kJ/mol
Same arrangement of atoms: NiTl2Si, Eu2PdAu, Pr2CdSn, Yb2PdAu

---

### LuTi2Ga4
Space group I4/mmm (No. 139), 14 atoms in the conventional cell
Cell: a = 6.650 Å, c = 5.459 Å
Lu ×2; neighbours 12 Ga at 2.85–3.30 Å, 8 Ti at 3.59 Å
Ti ×4; neighbours 2 Ti at 2.73 Å, 8 Ga at 2.76 Å, 4 Lu at 3.59 Å
Ga ×8; neighbours 4 Ga at 2.63–2.90 Å, 4 Ti at 2.76 Å, 3 Lu at 2.85–3.30 Å
Volume 120.7 Å³ per formula unit, formation energy -389 kJ/mol
Same arrangement of atoms: ErMo2Al4, ErV2Ga4, ScV2Ga4, ZrV2Ga4

---

### YLuGa6
Space group P6_3/mmc (No. 194), 16 atoms in the conventional cell
Cell: a = 6.020 Å, c = 9.392 Å
Y ×2; neighbours 12 Ga at 2.92–3.01 Å, 6 Lu at 4.19 Å
Lu ×2; neighbours 12 Ga at 3.01 Å, 6 Y at 4.19 Å
Ga ×6; neighbours 6 Ga at 2.74–2.88 Å, 2 Y at 3.01 Å, 2 Lu at 3.02 Å
Ga ×6; neighbours 8 Ga at 2.88–3.01 Å, 2 Y at 2.92 Å, 2 Lu at 3.01 Å
Volume 147.4 Å³ per formula unit, formation energy -433 kJ/mol